Crystal structures (calculated, from a machine-learned potential, ±3 kJ/mol per atom)

AuSbO3
Space group Pm-3m (No. 221), 5 atoms in the conventional cell
Cell: a = 3.913 Å
Sb ×1 at 0.0000 0.0000 0.0000; neighbours 6 O at 1.96 Å
Au ×1 at 0.5000 0.5000 0.5000
O ×3 at 0.0000 0.0000 0.5000; neighbours 2 Sb at 1.96 Å
Volume 59.9 Å³ per formula unit, formation energy -320 kJ/mol
Same arrangement of atoms: CdRuO3

Au2Se4O11
Space group C2/c (No. 15), 68 atoms in the conventional cell
Cell: a = 20.344 Å, b = 4.103 Å, c = 13.147 Å, β = 115.98 °
Au ×4 at 0.2500 0.2500 0.0000; neighbours 4 O at 1.97–2.00 Å
Au ×4 at 0.5000 0.5000 0.0000; neighbours 4 O at 1.97–1.99 Å
Se ×8 at 0.5760 0.7572 0.2521; neighbours 3 O at 1.62–1.83 Å
Se ×8 at 0.6684 0.2647 0.0906; neighbours 3 O at 1.71 Å
O ×4 at 0.5000 0.5159 0.2500; neighbours 2 Se at 1.83 Å
O ×8 at 0.6300 0.4590 0.2575; neighbours 1 Se at 1.62 Å
O ×8 at 0.5335 0.8660 0.1102; neighbours 1 Se at 1.74 Å, 1 Au at 1.99 Å
O ×8 at 0.7357 0.5549 0.1287; neighbours 1 Se at 1.71 Å, 1 Au at 2.00 Å
O ×8 at 0.0972 0.0005 0.5008; neighbours 1 Se at 1.71 Å, 1 Au at 1.97 Å
O ×8 at 0.6775 0.9066 0.4779; neighbours 1 Se at 1.72 Å, 1 Au at 1.97 Å
Volume 246.7 Å³ per formula unit, formation energy -1013 kJ/mol

Sr5Au2O8
Space group I4/mmm (No. 139), 30 atoms in the conventional cell
Cell: a = 8.275 Å, c = 6.480 Å
Sr ×8 at 0.7770 0.7770 0.0000; neighbours 8 O at 2.52–2.77 Å
Sr ×2 at 0.0000 0.0000 0.5000; neighbours 8 O at 2.63 Å
Au ×4 at 0.0000 0.5000 0.7500; neighbours 4 O at 2.02 Å
O ×16 at 0.7434 0.0000 0.2615; neighbours 1 Au at 2.02 Å, 5 Sr at 2.52–2.77 Å
Volume 221.9 Å³ per formula unit, formation energy -3245 kJ/mol

SrAu2O8
Space group I422 (No. 97), 22 atoms in the conventional cell
Cell: a = 4.715 Å, c = 12.911 Å
Sr ×2 at 0.5000 0.5000 0.0000; neighbours 8 O at 2.52 Å
Au ×4 at 0.0000 0.0000 0.8600; neighbours 4 O at 2.00 Å
O ×16 at 0.1215 0.5945 0.8664; neighbours 1 O at 1.45 Å, 1 Au at 2.00 Å, 1 Sr at 2.52 Å
Volume 143.5 Å³ per formula unit, formation energy -487 kJ/mol

SrAuO2
Space group C2/m (No. 12), 16 atoms in the conventional cell
Cell: a = 7.032 Å, b = 9.805 Å, c = 3.599 Å, β = 90.04 °
Sr ×4 at 0.2500 0.2500 0.0000; neighbours 6 O at 2.55–2.58 Å
Au ×2 at 0.5000 0.5000 0.5000; neighbours 2 O at 2.02 Å
Au ×2 at 0.0000 0.5000 0.5000; neighbours 4 O at 2.01 Å
O ×4 at 0.0000 0.7054 0.5000; neighbours 1 Au at 2.01 Å, 4 Sr at 2.55 Å
O ×4 at 0.2499 0.5000 0.2235; neighbours 2 Au at 2.02 Å, 2 Sr at 2.58 Å
Volume 62.0 Å³ per formula unit, formation energy -648 kJ/mol

TlAuO2
Space group P6_3/mmc (No. 194), 8 atoms in the conventional cell
Cell: a = 3.423 Å, c = 12.417 Å
Tl ×2 at 0.0000 0.0000 0.0000; neighbours 6 O at 2.25 Å
Au ×2 at 0.6667 0.3333 0.7500; neighbours 2 O at 2.02 Å
O ×4 at 0.6667 0.3333 0.5871; neighbours 1 Au at 2.02 Å, 3 Tl at 2.25 Å
Volume 63.0 Å³ per formula unit, formation energy -184 kJ/mol
Same arrangement of atoms: AgInO2, AgBiO2, ScAuO2, CuVO2

YAuO2
Space group P6_3/mmc (No. 194), 8 atoms in the conventional cell
Cell: a = 3.538 Å, c = 12.002 Å
Y ×2 at 0.0000 0.0000 0.0000; neighbours 6 O at 2.27 Å
Au ×2 at 0.3333 0.6667 0.2500; neighbours 2 O at 2.01 Å
O ×4 at 0.3333 0.6667 0.0826; neighbours 1 Au at 2.01 Å, 3 Y at 2.27 Å
Volume 65.1 Å³ per formula unit, formation energy -950 kJ/mol
Same arrangement of atoms: TlAuO2, TlCuO2, CuYO2, PbAuO2

YbAuO3
Space group Cm (No. 8), 10 atoms in the conventional cell
Cell: a = 10.641 Å, b = 3.988 Å, c = 3.468 Å, β = 96.61 °
Yb ×2 at 0.3394 0.5000 0.9976; neighbours 6 O at 2.12–2.46 Å
Au ×2 at 0.5475 0.0000 0.6230; neighbours 4 O at 1.97–2.06 Å
O ×2 at 0.3920 0.0000 0.8815; neighbours 1 Au at 1.97 Å, 2 Yb at 2.12 Å
O ×2 at 0.7169 0.0000 0.4393; neighbours 1 Au at 1.98 Å, 2 Yb at 2.12–2.21 Å
O ×2 at 0.5033 0.5000 0.5586; neighbours 2 Au at 2.06 Å, 2 Yb at 2.44–2.46 Å
Volume 73.1 Å³ per formula unit, formation energy -824 kJ/mol